Relaxed crystal structures (computed, ±0.05 eV/atom)

Ce3LuSe6
Space group Pnnm (No. 58), 40 atoms in the conventional cell
Cell: a = 14.487 Å, b = 17.512 Å, c = 4.104 Å
Ce ×4 at 0.7486 0.6007 0.0000; neighbours 8 Se at 2.96–3.30 Å
Ce ×4 at 0.6811 0.8489 0.5000; neighbours 7 Se at 2.90–3.09 Å
Ce ×4 at 0.0490 0.2192 0.0000; neighbours 8 Se at 2.99–3.18 Å
Lu ×2 at 0.0000 0.5000 0.5000; neighbours 6 Se at 2.76–2.79 Å
Lu ×2 at 0.0000 0.0000 0.5000; neighbours 6 Se at 2.66–2.81 Å
Se ×4 at 0.5916 0.5795 0.5000; neighbours 2 Lu at 2.81 Å, 3 Ce at 3.09–3.18 Å
Se ×4 at 0.0238 0.3941 0.0000; neighbours 2 Lu at 2.79 Å, 3 Ce at 3.07–3.30 Å
Se ×4 at 0.8112 0.4770 0.5000; neighbours 1 Lu at 2.76 Å, 4 Ce at 3.04–3.12 Å
Se ×4 at 0.8753 0.8884 0.5000; neighbours 1 Lu at 2.66 Å, 3 Ce at 2.90–2.99 Å
Se ×4 at 0.8952 0.2453 0.5000; neighbours 5 Ce at 2.95–3.28 Å
Se ×4 at 0.6870 0.2106 0.0000; neighbours 5 Ce at 2.96–3.12 Å
Volume 260.3 Å³ per formula unit, formation energy -2.239 eV/atom

MgCe
Space group Cmmm (No. 65), 12 atoms in the conventional cell
Cell: a = 3.761 Å, b = 16.454 Å, c = 5.598 Å
Ce ×4 at 0.0000 0.1662 0.0000; neighbours 8 Mg at 3.32–3.81 Å, 6 Ce at 3.34–3.91 Å
Ce ×2 at 0.0000 0.0000 0.5000; neighbours 8 Mg at 3.37–3.47 Å, 6 Ce at 3.76–3.91 Å
Mg ×2 at 0.5000 0.0000 0.0000; neighbours 8 Ce at 3.32–3.37 Å
Mg ×4 at 0.5000 0.1770 0.5000; neighbours 2 Mg at 3.05 Å, 8 Ce at 3.38–3.81 Å
Volume 57.7 Å³ per formula unit, formation energy -0.057 eV/atom